Lowest-energy products of mixtures of solids, 0 K (computed, machine-learned potential)

ThSe2 + 2 Ba → Th + 2 BaSe
Formation energies (kcal/mol): ThSe2 -139.9; Ba 0.0; Th 0.0; BaSe -110.4.
ΔE = 1×(0.0) + 2×(-110.4) − 1×(-139.9) − 2×(0.0) ≈ -81 ± 4 kcal/mol

YF3 + Ru: no products of lower energy found

BeF2 + AsF5: no products of lower energy found

Tb2Te3 + EuTe: no products of lower energy found

TbF3 + Cu: no products of lower energy found

BBr3 + Dy → B + DyBr3
Formation energies (kcal/mol): BBr3 -56; Dy 0; B 0; DyBr3 -188.
ΔE = 1×(0) + 1×(-188) − 1×(-56) − 1×(0) = -132 ± 2 kcal/mol

AsF5 + Ta → As + TaF5
Formation energies (kcal/mol): AsF5 -305; Ta 0; As 0; TaF5 -460.
ΔE = 1×(0) + 1×(-460) − 1×(-305) − 1×(0) = -155 ± 3 kcal/mol

3 PbSe2 + 4 Lu → 3 Pb + 2 Lu2Se3
Formation energies (kcal/mol): PbSe2 -22; Lu 0; Pb 0; Lu2Se3 -244.
ΔE = 3×(0) + 2×(-244) − 3×(-22) − 4×(0) = -422 ± 11 kcal/mol

V2O5 + CeO2: no products of lower energy found

2 PaCl5 + 5 Ca → 2 Pa + 5 CaCl2
Formation energies (kcal/mol): PaCl5 -284.0; Ca 0.0; Pa 0.0; CaCl2 -191.4.
ΔE = 2×(0.0) + 5×(-191.4) − 2×(-284.0) − 5×(0.0) ≈ -389 ± 8 kcal/mol

---

WTe2 + CrTe3: no products of lower energy found
PdS + Yb2S3: no products of lower energy found
NbBr5 + CoBr2: no products of lower energy found
3 AgF + Al → 3 Ag + AlF3   -903 ± 13 kJ/mol
NH3 + 2 Gd → GdH3 + GdN   -465 ± 50 kJ/mol
Ag2O + Ba → 2 Ag + BaO   -518 ± 8 kJ/mol

---

4 Sb2Te3 + 13 Ni -> NiSb2 + 6 Ni2SbTe2   -8.69 ± 1.3 eV
NbF5 + CF4: no products of lower energy found
Tb2O3 + 2 GeO2 -> Tb2Ge2O7   -1.12 ± 0.18 eV
DyCl3 + Pa: no products of lower energy found

---

Np2S5 + PtS2: no products of lower energy found

WBr4 + CdBr2: no products of lower energy found

---

H2S + Ca = H2 + CaS
Formation energies (kcal/mol): H2S -13.2; Ca 0.0; H2 0.0; CaS -113.6.
ΔE = 1×(0.0) + 1×(-113.6) − 1×(-13.2) − 1×(0.0) ≈ -100 ± 5 kcal/mol

RhCl3 + 3 K = Rh + 3 KCl
Formation energies (kcal/mol): RhCl3 -73.9; K 0.0; Rh 0.0; KCl -104.4.
ΔE = 1×(0.0) + 3×(-104.4) − 1×(-73.9) − 3×(0.0) ≈ -239 ± 3 kcal/mol

2 GeS + 2 MgS = Ge + Mg2GeS4
Formation energies (kcal/mol): GeS -14.1; MgS -80.5; Ge 0.0; Mg2GeS4 -198.3.
ΔE = 1×(0.0) + 1×(-198.3) − 2×(-14.1) − 2×(-80.5) ≈ -9 ± 6 kcal/mol

---

4 RuBr3 + 3 W ⟶ 4 Ru + 3 WBr4   -2.04 ± 0.4 eV
OsS2 + SnS: no products of lower energy found
GeSe2 + Yb2Se3: no products of lower energy found
ZrI4 + MgI2: no products of lower energy found
3 ZrI4 + 4 Nd ⟶ 3 Zr + 4 NdI3   -9.13 ± 0.4 eV
La2Te3 + Cr: no products of lower energy found
Ce2S3 + Pb: no products of lower energy found
GeBr2 + 2 Li ⟶ Ge + 2 LiBr   -5.42 ± 0.1 eV
PmCl3 + Ta: no products of lower energy found
Np2S5 + PbS: no products of lower energy found